Crystal structures (calculated, ±0.03 eV per atom)

Li4Co2MnO7
Space group P1 (No. 1), 28 atoms in the conventional cell
Cell: a = 2.809 Å, b = 4.974 Å, c = 16.337 Å, α = 92.91 °, β = 94.89 °, γ = 90.02 °
Li ×1 at 0.5010 0.5061 0.0017
Li ×1 at 0.0741 0.3478 0.1482
Li ×1 at 0.6439 0.2028 0.2890
Li ×1 at 0.2142 0.0623 0.4298
Li ×1 at 0.7953 0.9350 0.5716
Li ×1 at 0.9257 0.6520 0.8510
Li ×1 at 0.3560 0.7928 0.7094
Li ×1 at 0.8514 0.2987 0.7097
Mn ×1 at 0.0018 0.9978 0.0029
Mn ×1 at 0.4258 0.1749 0.8507
Co ×1 at 0.5733 0.8379 0.1468
Co ×1 at 0.1431 0.7046 0.2878
Co ×1 at 0.7124 0.5654 0.4282
Co ×1 at 0.2809 0.4261 0.5720
O ×1 at 0.4667 0.8604 0.9327
O ×1 at 0.0409 0.6735 0.0816
O ×1 at 0.6096 0.5543 0.2204
O ×1 at 0.1783 0.4134 0.3600
O ×1 at 0.7440 0.2801 0.5013
O ×1 at 0.8971 0.9955 0.7923
O ×1 at 0.3221 0.1374 0.6325
O ×1 at 0.5373 0.1404 0.0742
O ×1 at 0.1065 0.9932 0.2138
O ×1 at 0.6766 0.8562 0.3550
O ×1 at 0.2448 0.7153 0.4943
O ×1 at 0.8210 0.5958 0.6317
O ×1 at 0.9614 0.3237 0.9221
O ×1 at 0.3949 0.4565 0.7895
Volume 113.6 Å³ per formula unit, formation energy -26.37 eV per formula unit

---

Al2O3
Space group P2/m (No. 10), 10 atoms in the conventional cell
Cell: a = 4.870 Å, b = 2.822 Å, c = 9.073 Å, β = 99.93 °
Al ×2 at 0.0941 0.5000 0.6414
Al ×2 at 0.3573 0.0000 0.1809
O ×2 at 0.3879 0.5000 0.0433
O ×2 at 0.1792 0.5000 0.2494
O ×2 at 0.3021 0.0000 0.7108
Volume 61.4 Å³ per formula unit, formation energy -13.52 eV per formula unit

---

ZnNi2P2O9
Space group Pnma (No. 62), 56 atoms in the conventional cell
Cell: a = 13.810 Å, b = 6.101 Å, c = 6.948 Å
Zn ×4 at 0.2820 0.2500 0.8645
Ni ×4 at 0.3797 0.2500 0.3523
Ni ×4 at 0.5000 0.0000 0.0000
P ×4 at 0.4320 0.7500 0.3712
P ×4 at 0.1989 0.2500 0.4000
O ×8 at 0.8611 0.5392 0.5993
O ×4 at 0.9896 0.7500 0.3179
O ×4 at 0.4455 0.2500 0.1252
O ×4 at 0.2636 0.2500 0.2159
O ×8 at 0.8591 0.9401 0.1296
O ×4 at 0.7756 0.2500 0.9369
O ×4 at 0.0025 0.2500 0.0420
Volume 146.4 Å³ per formula unit, formation energy -25.71 eV per formula unit

---

Crystal structures (±0.05 eV per atom)

LiNbP4O12
Space group C2/c (No. 15), 72 atoms in the conventional cell
Cell: a = 12.051 Å, b = 8.352 Å, c = 9.884 Å, β = 119.31 °
Li ×4 at 0.7500 0.7500 0.0000; neighbours 6 O at 1.97–2.19 Å
Nb ×4 at 0.0000 0.9426 0.2500; neighbours 6 O at 2.10–2.16 Å
P ×8 at 0.0039 0.2703 0.4700; neighbours 4 O at 1.48–1.58 Å
P ×8 at 0.1973 0.5068 0.1977; neighbours 4 O at 1.46–1.61 Å
O ×8 at 0.8784 0.6133 0.4559; neighbours 2 P at 1.57–1.60 Å
O ×8 at 0.7003 0.5712 0.8230; neighbours 1 P at 1.50 Å, 1 Li at 2.15 Å, 1 Nb at 2.16 Å
O ×8 at 0.9542 0.7581 0.0809; neighbours 1 P at 1.50 Å, 1 Nb at 2.14 Å, 1 Li at 2.19 Å
O ×8 at 0.4594 0.6278 0.0880; neighbours 1 P at 1.48 Å, 1 Nb at 2.10 Å
O ×8 at 0.9039 0.3694 0.3260; neighbours 2 P at 1.58–1.61 Å
O ×8 at 0.7285 0.9055 0.8393; neighbours 1 P at 1.46 Å, 1 Li at 1.97 Å
Volume 216.9 Å³ per formula unit, formation energy -44.10 eV per formula unit

Na3VH2Si4O12
Space group P-1 (No. 2), 44 atoms in the conventional cell
Cell: a = 7.478 Å, b = 8.656 Å, c = 9.004 Å, α = 62.60 °, β = 83.71 °, γ = 88.34 °
Na ×2 at 0.8539 0.2616 0.8723; neighbours 7 O at 2.24–2.89 Å
Na ×2 at 0.6579 0.1473 0.5759; neighbours 6 O at 2.35–2.74 Å
Na ×2 at 0.6321 0.6019 0.1760; neighbours 6 O at 2.29–2.59 Å
V ×1 at 0.0000 0.5000 0.0000; neighbours 6 O at 1.97–2.09 Å
V ×1 at 0.5000 0.0000 0.0000; neighbours 6 O at 1.97–2.07 Å
Si ×2 at 0.7793 0.7091 0.6798; neighbours 4 O at 1.59–1.64 Å
Si ×2 at 0.8847 0.9073 0.8462; neighbours 4 O at 1.59–1.66 Å
Si ×2 at 0.6029 0.2531 0.1712; neighbours 4 O at 1.58–1.68 Å
Si ×2 at 0.7373 0.9086 0.3048; neighbours 4 O at 1.58–1.65 Å
H ×2 at 0.8966 0.4355 0.3628; neighbours 1 O at 0.99 Å
H ×2 at 0.7968 0.5239 0.4646; neighbours 1 O at 0.97 Å
O ×2 at 0.7815 0.7491 0.4840; neighbours 2 Si at 1.63 Å
O ×2 at 0.9001 0.7179 0.9990; neighbours 1 Si at 1.59 Å, 1 V at 2.00 Å, 2 Na at 2.33–2.35 Å
O ×2 at 0.6026 0.8394 0.2238; neighbours 1 Si at 1.58 Å, 1 V at 2.07 Å, 2 Na at 2.29–2.54 Å
O ×2 at 0.5583 0.2127 0.0226; neighbours 1 Si at 1.60 Å, 1 V at 2.01 Å, 2 Na at 2.36–2.40 Å
O ×2 at 0.9075 0.5517 0.7709; neighbours 1 Si at 1.59 Å, 1 V at 2.09 Å, 1 Na at 2.27 Å
O ×2 at 0.5685 0.6649 0.7598; neighbours 2 Si at 1.64 Å, 1 Na at 2.59 Å
O ×2 at 0.7327 0.0331 0.8629; neighbours 1 Si at 1.59 Å, 1 V at 1.97 Å, 2 Na at 2.24–2.43 Å
O ×2 at 0.0736 0.0161 0.8103; neighbours 2 Si at 1.62–1.64 Å, 2 Na at 2.86 Å
O ×2 at 0.8448 0.8889 0.6775; neighbours 2 Si at 1.64–1.66 Å, 1 Na at 2.45 Å
O ×2 at 0.6405 0.0652 0.3388; neighbours 2 Si at 1.65–1.68 Å, 2 Na at 2.56–2.74 Å
O ×2 at 0.7699 0.3821 0.1224; neighbours 1 Si at 1.58 Å, 1 V at 1.97 Å, 2 Na at 2.35–2.89 Å
O ×2 at 0.7857 0.4304 0.4354; neighbours 2 H at 0.97–0.99 Å, 2 Na at 2.35–2.51 Å
Volume 257.1 Å³ per formula unit, formation energy -58.40 eV per formula unit